Crystal structures of Li4Ti3O8 (computed, ±7 meV/atom)

A) P1, 141.9 Å³ per formula unit, energy above the lowest 0 meV/atom; a = 5.820 Å, b = 5.820 Å, c = 5.835 Å, α = 118.6 °, β = 91.7 °, γ = 119.3 °
   Li: 6 O at 2.01–2.27 Å
   Ti: 6 O at 1.82–2.08 Å
   O: 2 to 3 Ti at 1.82–2.08 Å, 2 to 4 Li at 2.01–2.27 Å

B) R32, 139.9 Å³ per formula unit, energy above the lowest 26 meV/atom; a = 5.821 Å, c = 14.304 Å
   Li: 6 O at 2.03–2.27 Å
   Ti: 6 O at 1.80–2.14 Å
   O: 2 to 3 Ti at 1.80–2.14 Å, 3 Li at 2.03–2.27 Å


Crystal structures of Mg3Ti4

A) P6_3/m, 132.7 Å³ per formula unit, relative energy 0 meV/atom; a = 8.038 Å, c = 4.743 Å
   Mg (0.803, 0.051, 0.750): 6 Ti at 2.93–3.07 Å, 6 Mg at 2.99–3.16 Å
   Ti (0.620, 0.102, 0.250): 7 Ti at 2.92–3.08 Å, 5 Mg at 2.93–3.07 Å
   Ti (0.333, 0.667, 0.250): 9 Ti at 2.92–3.08 Å, 3 Mg at 2.97 Å
B) P6_3/m, 133.2 Å³ per formula unit, relative energy 85 meV/atom; a = 7.981 Å, c = 4.829 Å
   Mg (0.380, 0.910, 0.750): 8 Ti at 2.94–3.06 Å, 4 Mg at 2.97–3.10 Å
   Ti (0.189, 0.963, 0.250): 7 Ti at 2.90–3.11 Å, 5 Mg at 2.94–3.06 Å
   Ti (0.333, 0.667, 0.250): 9 Mg at 2.98–3.00 Å, 3 Ti at 3.11 Å


Crystal structures of MgTi2 (±1.9 kJ/mol)

1) Cmcm, 55.8 Å³ per formula unit, relative energy 39.4 kJ/mol; a = 2.976 Å, b = 15.257 Å, c = 4.913 Å
   Mg: 10 Ti at 2.95–3.03 Å, 2 Mg at 2.98 Å
   Ti: 6 to 8 Ti at 2.85–3.13 Å, 4 to 6 Mg at 2.95–3.03 Å

2) Pmmn, 55.9 Å³ per formula unit, relative energy 39.3 kJ/mol; a = 4.742 Å, b = 8.851 Å, c = 5.332 Å
   Mg: 3 Mg at 2.91–2.94 Å, 9 Ti at 2.94–3.14 Å
   Ti: 6 to 8 Ti at 2.85–3.24 Å, 4 to 6 Mg at 2.94–3.14 Å

3) P2_1/m, 56.0 Å³ per formula unit, relative energy 30.1 kJ/mol; a = 7.972 Å, b = 4.741 Å, c = 12.066 Å, β = 100.8 °
   Mg: 6 to 8 Ti at 2.91–3.11 Å, 4 to 6 Mg at 2.98–3.16 Å
   Ti: 7 to 10 Ti at 2.86–3.14 Å, 2 to 5 Mg at 2.91–3.11 Å

4) I4/mmm, 56.6 Å³ per formula unit, relative energy 0.0 kJ/mol; a = 2.865 Å, c = 13.800 Å
   Mg: 4 Mg at 2.87 Å, 8 Ti at 3.19 Å
   Ti: 8 Ti at 2.82–2.87 Å, 4 Mg at 3.19 Å

5) Cmcm, 56.2 Å³ per formula unit, relative energy 10.0 kJ/mol; a = 2.910 Å, b = 15.928 Å, c = 4.848 Å
   Mg: 4 Mg at 2.91–2.94 Å, 8 Ti at 3.05–3.17 Å
   Ti: 6 to 10 Ti at 2.82–2.95 Å, 2 to 6 Mg at 3.05–3.17 Å

6) Amm2, 55.9 Å³ per formula unit, relative energy 43.4 kJ/mol; a = 4.935 Å, b = 2.889 Å, c = 15.677 Å
   Mg: 4 Mg at 2.89–3.03 Å, 8 Ti at 2.91–3.03 Å
   Ti: 6 to 10 Ti at 2.89–3.10 Å, 2 to 6 Mg at 2.91–3.03 Å

7) Cmcm, 56.7 Å³ per formula unit, relative energy 19.8 kJ/mol; a = 2.965 Å, b = 15.890 Å, c = 4.811 Å
   Mg: 6 Mg at 2.96–3.02 Å, 6 Ti at 3.01–3.24 Å
   Ti: 8 to 10 Ti at 2.82–2.96 Å, 2 to 4 Mg at 3.01–3.24 Å

8) P-62m, 55.9 Å³ per formula unit, relative energy 52.7 kJ/mol; a = 5.132 Å, c = 4.902 Å
   Mg: 3 Mg at 2.96 Å, 9 Ti at 2.96–3.00 Å
   Ti: 6 to 8 Ti at 2.92–2.99 Å, 4 to 6 Mg at 2.96–3.00 Å


Mg14RTi in Amm2 (No. 38): R = Y, Nb, Mo and Cd (±5 kJ/mol per atom)

- Mg14YTi: a 10.284 Å, b 6.353 Å, c 11.280 Å, volume per formula unit 368.5 Å³, shortest distance from R 3.18 Å, energy of formation 72 kJ/mol
- Mg14NbTi: a 10.108 Å, b 6.122 Å, c 11.124 Å, volume per formula unit 344.2 Å³, shortest distance from R 2.99 Å, energy of formation 164 kJ/mol
- Mg14MoTi: a 10.058 Å, b 6.084 Å, c 11.030 Å, volume per formula unit 337.5 Å³, shortest distance from R 2.92 Å, energy of formation 204 kJ/mol
- Mg14CdTi: a 10.101 Å, b 6.310 Å, c 10.976 Å, volume per formula unit 349.8 Å³, shortest distance from R 3.05 Å, energy of formation 39 kJ/mol


Crystal structures of MgTi4O8 (±7 meV/atom)

1) Pm, 143.0 Å³ per formula unit, relative energy 58 meV/atom
   Mg: 6 O at 1.96–2.24 Å
   Ti: 6 O at 1.87–2.14 Å
   O: 3 Ti at 1.87–2.14 Å, 0 to 2 Mg at 1.96–2.24 Å

2) P1, 146.3 Å³ per formula unit, relative energy 0 meV/atom
   Mg: 4 O at 1.95–2.02 Å
   Ti: 6 O at 1.79–2.21 Å, 1 to 3 Ti at 2.74–2.84 Å
   O: 2 to 4 Ti at 1.79–2.21 Å, 0 to 1 Mg at 1.95–2.02 Å

3) Cm, 148.6 Å³ per formula unit, relative energy 82 meV/atom
   Mg: 4 O at 1.94 Å
   Ti: 4 to 6 O at 1.80–2.17 Å, 0 to 2 Ti at 2.83 Å
   O: 2 to 4 Ti at 1.80–2.17 Å, 0 to 1 Mg at 1.94 Å

4) P1, 180.2 Å³ per formula unit, relative energy 202 meV/atom
   Mg: 6 O at 1.98–2.18 Å
   Ti: 5 to 6 O at 1.78–2.72 Å
   O: 2 to 3 Ti at 1.78–2.72 Å, 0 to 2 Mg at 1.98–2.18 Å

5) Cm, 141.8 Å³ per formula unit, relative energy 124 meV/atom
   Mg: 5 O at 2.06–2.29 Å
   Ti: 6 O at 1.82–2.13 Å, 0 to 2 Ti at 2.87 Å
   O: 2 to 4 Ti at 1.82–2.13 Å, 0 to 2 Mg at 2.06–2.29 Å

6) P-1, 135.9 Å³ per formula unit, relative energy 84 meV/atom
   Mg: 6 O at 1.99–2.14 Å
   Ti: 6 to 7 O at 1.90–2.19 Å, 1 to 2 Ti at 2.41–2.72 Å
   O: 3 to 4 Ti at 1.90–2.19 Å, 0 to 1 Mg at 1.99–2.14 Å


Mg6TiZ in Amm2 (No. 38): Z = Cr, Mn, Fe and Cu (±5 kJ/mol per atom)

compound  a (Å)  b (Å)  c (Å)   volume per formula unit (Å³)  Z–Ti distance (Å)  energy of formation (kJ/mol)
Mg6TiCr   4.902  6.124  10.922  164.0                         2.87               156
Mg6TiMn   4.909  6.152  10.934  165.1                         2.88               98
Mg6TiFe   4.795  6.054  10.917  158.5                         2.74               135
Mg6TiCu   4.846  6.069  10.851  159.6                         2.83               93


Crystal structures of LiMg14TiO16 (±7 meV/atom)

1) Pmmm, 294.4 Å³ per formula unit, energy above the lowest 0 meV/atom
   Li: 6 O at 2.09–2.23 Å
   Mg: 6 O at 2.00–2.20 Å
   Ti: 6 O at 1.97–2.10 Å
   O: 4 to 6 Mg at 2.00–2.20 Å, 0 to 2 Ti at 1.97–2.10 Å, 0 to 2 Li at 2.09–2.23 Å

2) Pmmm, 294.6 Å³ per formula unit, energy above the lowest 10 meV/atom
   Li: 6 O at 2.09–2.20 Å
   Mg: 6 O at 2.01–2.19 Å
   Ti: 6 O at 2.00–2.09 Å
   O: 0 to 2 Ti at 2.00–2.09 Å, 4 to 6 Mg at 2.01–2.19 Å, 0 to 2 Li at 2.09–2.20 Å


Crystal structures of MgTi11O20 (±20 kJ/mol)

A) Cm, 369.5 Å³ per formula unit, energy above the lowest 4.9 kJ/mol; a = 7.564 Å, b = 19.853 Å, c = 5.265 Å, β = 110.8 °
   Mg: 6 O at 2.00–2.16 Å
   Ti: 6 O at 1.77–2.20 Å
   O: 2 to 4 Ti at 1.77–2.20 Å, 0 to 1 Mg at 2.00–2.16 Å
B) P2_1/m, 370.5 Å³ per formula unit, energy above the lowest 0.0 kJ/mol; a = 7.532 Å, b = 9.911 Å, c = 10.517 Å, β = 109.3 °
   Mg: 6 O at 2.02–2.16 Å
   Ti: 6 O at 1.78–2.17 Å
   O: 2 to 4 Ti at 1.78–2.17 Å, 0 to 1 Mg at 2.02–2.16 Å